## Reactions of solids, 0 K (calculated)

3 Ag2S + Lu2Se3 → 3 Ag2Se + Lu2S3   -34 ± 10 kcal/mol
3 ZnBr2 + 2 YI3 → 3 ZnI2 + 2 YBr3   -23 ± 3 kcal/mol
3 SrSe + 2 ScI3 → 3 SrI2 + Sc2Se3   -65 ± 10 kcal/mol
3 CdI2 + 2 ScN → Cd3N2 + 2 ScI3   159 ± 10 kcal/mol
3 Cs2Se + Sc2Te3 → 3 Cs2Te + Sc2Se3   -48 ± 10 kcal/mol
3 CdSe + La2Te3 → 3 CdTe + La2Se3   -24 ± 8 kcal/mol
Li2S + BaBr2 → 2 LiBr + BaS   8 ± 3 kcal/mol
Rb2S + CaBr2 → 2 RbBr + CaS   -55 ± 3 kcal/mol
Ag3N + NdBr3 → 3 AgBr + NdN   -15 ± 6 kcal/mol
3 ZnCl2 + Nd2Te3 → 3 ZnTe + 2 NdCl3   -80 ± 10 kcal/mol


2 SrS + HfSe2 ⟶ 2 SrSe + HfS2   -0.31 ± 0.2 eV
3 CdF2 + 2 LaBr3 ⟶ 3 CdBr2 + 2 LaF3   -4.96 ± 0.12 eV
Al2Se3 + Nd2O3 ⟶ Al2O3 + Nd2Se3   -4.50 ± 0.3 eV
2 SrF2 + ZrCl4 ⟶ 2 SrCl2 + ZrF4   -1.47 ± 0.08 eV
2 LiF + SrTe ⟶ Li2Te + SrF2   0.52 ± 0.18 eV
MgSe + CaS ⟶ MgS + CaSe   -0.15 ± 0.12 eV


BeCl2 + BaS -> BeS + BaCl2   -35 ± 3 kcal/mol
3 Cs2Te + 2 GaI3 -> 6 CsI + Ga2Te3   -185 ± 12 kcal/mol
4 LuCl3 + 3 ZrF4 -> 4 LuF3 + 3 ZrCl4   -31 ± 5 kcal/mol
CaBr2 + SrO -> CaO + SrBr2   -19 ± 1.9 kcal/mol


2 Li3N + 3 ZnTe = 3 Li2Te + Zn3N2   -3.93 ± 0.5 eV
Ag2O + BaBr2 = 2 AgBr + BaO   0.43 ± 0.1 eV
2 Ag2O + ZrS2 = 2 Ag2S + ZrO2   -6.07 ± 0.2 eV
2 Na3N + 3 SrSe = 3 Na2Se + Sr3N2   -1.73 ± 0.5 eV
3 CaO + Gd2Te3 = 3 CaTe + Gd2O3   -2.48 ± 0.3 eV
3 RbCl + ScBr3 = 3 RbBr + ScCl3   -1.01 ± 0.07 eV


2 CdF2 + HfSe2 = 2 CdSe + HfF4   -376 ± 30 kJ/mol
3 LiF + LaI3 = 3 LiI + LaF3   -8 ± 7 kJ/mol


6 CaBr2 + Zr3N4 = 2 Ca3N2 + 3 ZrBr4   541 ± 20 kcal/mol
K2O + BaF2 = 2 KF + BaO   -30 ± 2 kcal/mol
3 CaI2 + Nd2S3 = 3 CaS + 2 NdI3   40 ± 7 kcal/mol
La2O3 + 2 NdCl3 = 2 LaCl3 + Nd2O3   -22 ± 5 kcal/mol
3 BeSe + Sc2O3 = 3 BeO + Sc2Se3   -60 ± 8 kcal/mol
Rb2O + SrBr2 = 2 RbBr + SrO   -80 ± 2 kcal/mol